Polymorphs of Mg6VNi (calculated, from a machine-learned potential, ±7 meV/atom)

a) Amm2, 151.7 Å³ per formula unit, energy above the lowest 0 meV/atom; a = 4.760 Å, b = 5.953 Å, c = 10.707 Å
   Mg (0.000, 0.260, 0.086): 1 Ni at 2.77 Å, 8 Mg at 2.85–3.10 Å, 2 V at 2.97 Å
   Mg (0.000, 0.000, 0.329): 10 Mg at 2.94–3.09 Å, 2 Ni at 2.99 Å
   Mg (0.500, 0.741, 0.419): 8 Mg at 2.87–3.10 Å, 2 V at 2.88–3.24 Å, 2 Ni at 3.02 Å
   Mg (0.500, 0.000, 0.168): 10 Mg at 2.94–3.10 Å, 2 V at 2.98 Å
   V (0.500, 0.500, 0.185): 2 Ni at 2.72 Å, 10 Mg at 2.88–3.24 Å
   Ni (0.000, 0.500, 0.308): 2 V at 2.72 Å, 8 Mg at 2.77–3.02 Å
b) Amm2, 152.1 Å³ per formula unit, energy above the lowest 10 meV/atom; a = 4.788 Å, b = 6.013 Å, c = 10.566 Å
   Mg (0.000, 0.249, 0.080): 8 Mg at 2.98–3.02 Å, 2 Ni at 3.02–3.06 Å, 2 V at 3.03–3.05 Å
   Mg (0.500, 0.747, 0.413): 8 Mg at 2.87–3.21 Å, 2 Ni at 2.94 Å, 2 V at 2.97 Å
   Mg (0.500, 0.500, 0.180): 10 Mg at 2.87–3.21 Å, 2 Ni at 2.88 Å
   Mg (0.500, 0.000, 0.174): 2 V at 2.91 Å, 10 Mg at 2.95–3.13 Å
   V (0.000, 0.000, 0.330): 10 Mg at 2.91–3.05 Å, 2 Ni at 3.01 Å
   Ni (0.000, 0.500, 0.332): 10 Mg at 2.88–3.06 Å, 2 V at 3.01 Å

---

Polymorphs of Cu3NiV2O6

A) C2/m, 131.7 Å³ per formula unit, energy above the lowest 1 meV/atom; a = 11.583 Å, b = 8.866 Å, c = 5.199 Å, β = 99.5 °
   V: 6 O at 1.91–2.03 Å
   Cu: 2 O at 1.83–1.85 Å
   Ni: 6 O at 2.04–2.09 Å
   O: 1 Cu at 1.83–1.85 Å, 2 V at 1.91–2.03 Å, 1 Ni at 2.04–2.09 Å
B) C2, 131.7 Å³ per formula unit, energy above the lowest 0 meV/atom; a = 5.194 Å, b = 8.875 Å, c = 5.952 Å, β = 106.3 °
   V: 6 O at 1.93–2.02 Å
   Cu: 2 O at 1.83 Å
   Ni: 6 O at 2.05 Å
   O: 1 Cu at 1.83 Å, 2 V at 1.93–2.02 Å, 1 Ni at 2.05 Å

---

Crystal structures (±0.04 eV/atom)

NiV2U2O16
Space group Pmn2_1 (No. 31), 84 atoms in the conventional cell
Cell: a = 14.382 Å, b = 10.417 Å, c = 8.423 Å
U ×4 at 0.7445 0.0685 0.4817; neighbours 7 O at 1.78–2.30 Å
U ×4 at 0.2555 0.5687 0.0183; neighbours 7 O at 1.79–2.30 Å
V ×4 at 0.7949 0.2130 0.1502; neighbours 5 O at 1.59–1.93 Å
V ×4 at 0.2051 0.7132 0.3498; neighbours 5 O at 1.59–1.93 Å
Ni ×2 at 0.0000 0.0805 0.4464; neighbours 4 O at 1.66–1.85 Å
Ni ×2 at 0.0000 0.5806 0.0537; neighbours 4 O at 1.66–1.85 Å
O ×4 at 0.7634 0.1451 0.9433; neighbours 2 V at 1.87–1.93 Å, 1 U at 2.25 Å
O ×4 at 0.2366 0.6453 0.5567; neighbours 2 V at 1.87–1.93 Å, 1 U at 2.26 Å
O ×4 at 0.9040 0.2348 0.1463; neighbours 1 V at 1.59 Å
O ×4 at 0.0960 0.7350 0.3538; neighbours 1 V at 1.59 Å
O ×4 at 0.7593 0.2604 0.3493; neighbours 1 V at 1.82 Å, 2 U at 2.28–2.30 Å
O ×4 at 0.2406 0.7606 0.1507; neighbours 1 V at 1.82 Å, 2 U at 2.28–2.30 Å
O ×4 at 0.7734 0.0451 0.2142; neighbours 1 V at 1.86 Å, 2 U at 2.30 Å
O ×4 at 0.2266 0.5453 0.2858; neighbours 1 V at 1.86 Å, 2 U at 2.30 Å
O ×4 at 0.6213 0.0772 0.4585; neighbours 1 U at 1.78 Å
O ×4 at 0.3787 0.5775 0.0415; neighbours 1 U at 1.79 Å
O ×4 at 0.8772 0.0613 0.5059; neighbours 1 Ni at 1.85 Å, 1 U at 1.92 Å
O ×4 at 0.1228 0.5614 0.9941; neighbours 1 Ni at 1.85 Å, 1 U at 1.92 Å
O ×2 at 0.0000 0.2399 0.4528; neighbours 1 Ni at 1.66 Å
O ×2 at 0.0000 0.7399 0.0471; neighbours 1 Ni at 1.66 Å
O ×2 at 0.0000 0.9652 0.3109; neighbours 1 Ni at 1.66 Å
O ×2 at 0.0000 0.4655 0.1895; neighbours 1 Ni at 1.66 Å
O ×2 at 0.0000 0.6730 0.6747; neighbours 1 O at 1.21 Å
O ×2 at 0.0000 0.1757 0.8250; neighbours 1 O at 1.21 Å
O ×2 at 0.0000 0.7889 0.6747; neighbours 1 O at 1.21 Å
O ×2 at 0.0000 0.2916 0.8258; neighbours 1 O at 1.21 Å
Volume 315.5 Å³ per formula unit, formation energy -1.902 eV/atom

NiV9O15
Space group P-1 (No. 2), 50 atoms in the conventional cell
Cell: a = 7.365 Å, b = 8.667 Å, c = 8.883 Å, α = 80.62 °, β = 72.12 °, γ = 67.04 °
V ×2 at 0.7724 0.9374 0.3163; neighbours 6 O at 1.96–2.06 Å, 1 V at 2.74 Å
V ×2 at 0.1292 0.8596 0.0778; neighbours 6 O at 1.95–2.07 Å, 1 V at 2.74 Å
V ×2 at 0.3702 0.1415 0.9203; neighbours 6 O at 1.95–2.07 Å, 1 V at 2.78 Å
V ×2 at 0.7296 0.0581 0.6766; neighbours 6 O at 1.80–2.06 Å, 1 V at 2.78 Å
V ×2 at 0.9698 0.3408 0.5191; neighbours 6 O at 1.93–2.07 Å, 1 V at 2.75 Å
V ×2 at 0.3288 0.2628 0.2813; neighbours 6 O at 1.93–2.07 Å, 1 V at 2.75 Å
V ×2 at 0.5717 0.5383 0.1208; neighbours 6 O at 1.97–2.07 Å, 1 V at 2.75 Å
V ×2 at 0.9307 0.4615 0.8821; neighbours 6 O at 1.93–2.08 Å, 2 V at 2.75–2.86 Å
V ×2 at 0.4721 0.3435 0.5176; neighbours 6 O at 1.94–2.10 Å, 1 V at 2.85 Å
Ni ×2 at 0.1673 0.7403 0.7214; neighbours 6 O at 1.99–2.20 Å
O ×2 at 0.1124 0.9215 0.8606; neighbours 3 V at 1.95–2.04 Å, 1 Ni at 2.00 Å
O ×2 at 0.3275 0.9626 0.0840; neighbours 4 V at 2.00–2.04 Å
O ×2 at 0.4870 0.9779 0.7408; neighbours 4 V at 1.96–2.06 Å
O ×2 at 0.9034 0.8279 0.6588; neighbours 3 V at 1.91–2.07 Å, 1 Ni at 2.01 Å
O ×2 at 0.7080 0.1086 0.4765; neighbours 3 V at 1.80–2.10 Å, 1 Ni at 2.20 Å
O ×2 at 0.9262 0.1552 0.6787; neighbours 4 V at 1.94–2.07 Å
O ×2 at 0.3136 0.3148 0.0624; neighbours 4 V at 1.95–2.07 Å
O ×2 at 0.5244 0.3613 0.2794; neighbours 3 V at 1.93–2.02 Å, 1 Ni at 2.09 Å
O ×2 at 0.6894 0.3765 0.9381; neighbours 4 V at 1.96–2.08 Å
O ×2 at 0.1122 0.2239 0.8638; neighbours 4 V at 1.95–2.07 Å
O ×2 at 0.9143 0.5125 0.6609; neighbours 4 V at 1.95–2.07 Å
O ×2 at 0.1301 0.5564 0.8784; neighbours 3 V at 1.93–2.03 Å, 1 Ni at 1.99 Å
O ×2 at 0.2720 0.2375 0.5238; neighbours 4 V at 1.96–2.06 Å
O ×2 at 0.4933 0.2828 0.7375; neighbours 4 V at 1.98–2.07 Å
O ×2 at 0.2888 0.5765 0.5342; neighbours 3 V at 1.93–2.04 Å, 1 Ni at 2.11 Å
Volume 248.1 Å³ per formula unit, formation energy -2.442 eV/atom

NiV2O6
Space group P1 (No. 1), 81 atoms in the conventional cell
Cell: a = 4.771 Å, b = 7.091 Å, c = 25.682 Å, α = 86.38 °, β = 88.46 °, γ = 85.15 °
V: neighbours 4 to 6 O at 1.62–2.30 Å, 0 to 2 V at 2.85–2.87 Å
Ni: neighbours 6 O at 1.96–2.14 Å
O: neighbours 1 to 3 V at 1.62–2.30 Å, 0 to 2 Ni at 1.96–2.14 Å
Volume 96.0 Å³ per formula unit, formation energy -2.118 eV/atom

NiV5O23
Space group P1 (No. 1), 58 atoms in the conventional cell
Cell: a = 7.845 Å, b = 9.799 Å, c = 11.514 Å, α = 73.75 °, β = 77.22 °, γ = 66.88 °
V ×1 at 0.7384 0.1699 0.1822; neighbours 6 O at 1.64–2.17 Å
V ×1 at 0.2670 0.8239 0.7828; neighbours 5 O at 1.57–2.71 Å
V ×1 at 0.3074 0.2501 0.1909; neighbours 6 O at 1.58–2.38 Å
V ×1 at 0.6875 0.7513 0.8135; neighbours 6 O at 1.58–2.25 Å
V ×1 at 0.5240 0.2498 0.9232; neighbours 6 O at 1.64–2.38 Å
V ×1 at 0.5230 0.7123 0.0919; neighbours 6 O at 1.65–2.65 Å, 1 V at 2.82 Å
V ×1 at 0.2992 0.5586 0.0035; neighbours 6 O at 1.68–2.25 Å
V ×1 at 0.7513 0.4309 0.9837; neighbours 6 O at 1.67–2.07 Å
V ×1 at 0.5748 0.5176 0.7460; neighbours 6 O at 1.58–2.42 Å
V ×1 at 0.4718 0.4527 0.2548; neighbours 6 O at 1.59–2.32 Å, 1 V at 2.82 Å
Ni ×1 at 0.4092 0.1289 0.7025; neighbours 6 O at 1.97–2.28 Å
Ni ×1 at 0.6887 0.8876 0.2264; neighbours 6 O at 1.99–2.14 Å
O ×1 at 0.8676 0.9936 0.2359; neighbours 1 V at 1.64 Å, 1 Ni at 2.08 Å
O ×1 at 0.0975 0.9520 0.7201; neighbours 1 V at 1.57 Å
O ×1 at 0.6797 0.2698 0.2938; neighbours 2 V at 1.71–1.91 Å
O ×1 at 0.3581 0.6899 0.6970; neighbours 2 V at 1.70–1.92 Å
O ×1 at 0.5243 0.1020 0.2296; neighbours 2 V at 1.80–1.96 Å, 1 Ni at 1.99 Å
O ×1 at 0.4556 0.9008 0.7639; neighbours 2 V at 1.86–1.92 Å, 1 Ni at 2.05 Å
O ×1 at 0.1505 0.1809 0.2532; neighbours 1 V at 1.58 Å
O ×1 at 0.8290 0.8351 0.7470; neighbours 1 V at 1.58 Å
O ×1 at 0.1742 0.4529 0.0908; neighbours 2 V at 1.68–2.00 Å
O ×1 at 0.8642 0.5480 0.9037; neighbours 2 V at 1.67–2.07 Å
O ×1 at 0.3658 0.1954 0.0321; neighbours 2 V at 1.69–1.96 Å
O ×1 at 0.6218 0.8084 0.9647; neighbours 2 V at 1.71–1.88 Å
O ×1 at 0.5379 0.1677 0.8136; neighbours 1 V at 1.64 Å, 1 Ni at 1.99 Å
O ×1 at 0.5170 0.7982 0.1977; neighbours 1 V at 1.65 Å, 1 Ni at 1.99 Å
O ×1 at 0.7396 0.0952 0.0217; neighbours 1 O at 1.32 Å, 2 V at 2.08–2.17 Å
O ×1 at 0.2117 0.9534 0.0644; neighbours 1 O at 1.21 Å, 1 V at 2.65 Å
O ×1 at 0.5380 0.3564 0.0814; neighbours 6 V at 2.07–2.38 Å
O ×1 at 0.5185 0.6114 0.9295; neighbours 6 V at 1.94–2.71 Å
O ×1 at 0.1554 0.7269 0.9293; neighbours 2 V at 1.70–1.90 Å
O ×1 at 0.8927 0.2662 0.0683; neighbours 2 V at 1.73–1.89 Å
O ×1 at 0.3775 0.4493 0.8717; neighbours 3 V at 1.84–2.05 Å
O ×1 at 0.6834 0.5291 0.1332; neighbours 3 V at 1.74–2.15 Å
O ×1 at 0.6257 0.4361 0.6356; neighbours 1 V at 1.58 Å
O ×1 at 0.4550 0.5307 0.3626; neighbours 1 V at 1.59 Å
O ×1 at 0.7135 0.6325 0.7065; neighbours 2 V at 1.76–1.85 Å
O ×1 at 0.3059 0.3649 0.2974; neighbours 2 V at 1.74–1.88 Å
O ×1 at 0.7201 0.3542 0.8623; neighbours 3 V at 1.86–2.06 Å
O ×1 at 0.3302 0.6288 0.1384; neighbours 3 V at 1.90–1.97 Å
O ×1 at 0.2179 0.4573 0.5638; neighbours 2 O at 1.25–1.29 Å
O ×1 at 0.8262 0.5795 0.3385; neighbours 2 O at 1.24–1.31 Å
O ×1 at 0.3200 0.3866 0.6507; neighbours 1 O at 1.29 Å, 1 Ni at 2.28 Å
O ×1 at 0.8881 0.6676 0.2455; neighbours 1 O at 1.31 Å, 1 Ni at 2.09 Å
O ×1 at 0.1589 0.0175 0.9660; neighbours 1 O at 1.21 Å
O ×1 at 0.7523 0.9524 0.0455; neighbours 1 O at 1.32 Å, 1 Ni at 2.01 Å
O ×1 at 0.2672 0.1584 0.5704; neighbours 1 O at 1.36 Å, 1 Ni at 1.97 Å
O ×1 at 0.5563 0.8514 0.4100; neighbours 1 O at 1.29 Å, 1 Ni at 2.14 Å
O ×1 at 0.1324 0.2098 0.7491; neighbours 1 O at 1.35 Å, 1 Ni at 2.00 Å
O ×1 at 0.8063 0.8295 0.4742; neighbours 1 O at 1.25 Å
O ×1 at 0.6629 0.1091 0.5661; neighbours 1 O at 1.21 Å, 1 Ni at 2.22 Å
O ×1 at 0.1879 0.8494 0.3852; neighbours 1 O at 1.21 Å
O ×1 at 0.9113 0.4415 0.3489; neighbours 1 O at 1.24 Å
O ×1 at 0.1074 0.5888 0.5703; neighbours 1 O at 1.25 Å
O ×1 at 0.7899 0.1465 0.5712; neighbours 1 O at 1.21 Å
O ×1 at 0.1256 0.9190 0.4659; neighbours 1 O at 1.21 Å
O ×1 at 0.1011 0.2218 0.6354; neighbours 2 O at 1.35 Å
O ×1 at 0.6361 0.8506 0.4967; neighbours 2 O at 1.25–1.29 Å
Volume 387.7 Å³ per formula unit, formation energy -1.299 eV/atom

Ni3V2O8
Space group Cmce (No. 64), 52 atoms in the conventional cell
Cell: a = 5.900 Å, b = 11.346 Å, c = 8.206 Å
V ×8 at 0.5000 0.3761 0.1193; neighbours 4 O at 1.70–1.80 Å
Ni ×4 at 0.0000 0.5000 0.0000; neighbours 6 O at 2.01–2.07 Å
Ni ×8 at 0.2500 0.1302 0.2500; neighbours 6 O at 2.00–2.08 Å
O ×8 at 0.5000 0.0012 0.2449; neighbours 1 V at 1.80 Å, 3 Ni at 2.01–2.08 Å
O ×8 at 0.0000 0.2487 0.2683; neighbours 1 V at 1.71 Å, 2 Ni at 2.00 Å
O ×16 at 0.7346 0.3810 0.9994; neighbours 1 V at 1.70 Å, 2 Ni at 2.05 Å
Volume 137.3 Å³ per formula unit, formation energy -1.912 eV/atom

NiV2O8
Space group Pnma (No. 62), 44 atoms in the conventional cell
Cell: a = 5.547 Å, b = 10.332 Å, c = 11.975 Å
V ×8 at 0.3774 0.0421 0.1772; neighbours 4 O at 1.65–1.78 Å
Ni ×4 at 0.0143 0.2500 0.5516; neighbours 5 O at 1.94–2.18 Å
O ×4 at 0.1320 0.2500 0.9046; neighbours 1 O at 1.21 Å, 1 Ni at 2.18 Å
O ×8 at 0.0764 0.0866 0.2125; neighbours 2 V at 1.78 Å
O ×8 at 0.1033 0.1168 0.6586; neighbours 1 V at 1.66 Å, 1 Ni at 1.94 Å
O ×8 at 0.4552 0.1187 0.0622; neighbours 1 V at 1.65 Å, 1 Ni at 1.95 Å
O ×4 at 0.4908 0.2500 0.5188; neighbours 1 O at 1.21 Å
Volume 171.6 Å³ per formula unit, formation energy -1.636 eV/atom

Ni2V2O7
Space group P2_1/c (No. 14), 44 atoms in the conventional cell
Cell: a = 6.500 Å, b = 8.268 Å, c = 9.326 Å, β = 99.90 °
V ×4 at 0.1946 0.5187 0.8132; neighbours 4 O at 1.69–1.84 Å
V ×4 at 0.3619 0.2604 0.5313; neighbours 4 O at 1.64–1.85 Å
Ni ×4 at 0.3044 0.8866 0.6793; neighbours 6 O at 2.00–2.08 Å
Ni ×4 at 0.1465 0.6214 0.4632; neighbours 6 O at 2.01–2.05 Å
O ×4 at 0.8555 0.8799 0.0088; neighbours 1 V at 1.71 Å, 2 Ni at 2.01 Å
O ×4 at 0.0283 0.5857 0.2477; neighbours 1 V at 1.70 Å, 2 Ni at 2.02–2.05 Å
O ×4 at 0.6816 0.8736 0.3479; neighbours 1 V at 1.64 Å, 1 Ni at 2.00 Å
O ×4 at 0.2574 0.8590 0.1809; neighbours 1 V at 1.70 Å, 2 Ni at 2.04 Å
O ×4 at 0.6007 0.8691 0.6242; neighbours 2 V at 1.84–1.85 Å, 1 Ni at 2.08 Å
O ×4 at 0.4266 0.8753 0.8939; neighbours 1 V at 1.72 Å, 2 Ni at 2.02 Å
O ×4 at 0.1683 0.6311 0.9606; neighbours 1 V at 1.69 Å, 2 Ni at 2.05–2.08 Å
Volume 123.4 Å³ per formula unit, formation energy -2.003 eV/atom

NiV3O8
Space group C2/m (No. 12), 24 atoms in the conventional cell
Cell: a = 8.183 Å, b = 5.565 Å, c = 6.061 Å, β = 90.56 °
V ×4 at 0.1415 0.0000 0.2456; neighbours 4 O at 1.63–1.77 Å
V ×2 at 0.5000 0.0000 0.0000; neighbours 6 O at 1.86–1.96 Å
Ni ×2 at 0.5000 0.0000 0.5000; neighbours 6 O at 2.03–2.06 Å
O ×4 at 0.2522 0.0000 0.4704; neighbours 1 V at 1.63 Å, 1 Ni at 2.03 Å
O ×8 at 0.9791 0.2648 0.7605; neighbours 2 V at 1.77–1.96 Å, 1 Ni at 2.06 Å
O ×4 at 0.7263 0.0000 0.9719; neighbours 2 V at 1.71–1.86 Å
Volume 138.0 Å³ per formula unit, formation energy -2.187 eV/atom

---

Polymorphs of NiV2H6P2O13 (±7 meV/atom)

a) Pc, 245.6 Å³ per formula unit, relative energy 380 meV/atom
   V: 5 to 6 O at 1.78–2.30 Å
   Ni: 5 to 6 O at 1.95–2.34 Å
   P: 4 O at 1.49–1.65 Å
   H: 0 to 1 O at 0.97–1.02 Å, 0 to 1 H at 0.74 Å
   O: 0 to 1 H at 0.97–1.02 Å, 0 to 1 P at 1.49–1.65 Å, 0 to 2 V at 1.78–2.30 Å, 0 to 1 Ni at 1.95–2.34 Å, 0 to 2 O at 1.42–1.44 Å

b) Pnma, 232.1 Å³ per formula unit, relative energy 0 meV/atom
   V: 6 O at 1.62–2.33 Å
   Ni: 6 O at 1.97–2.07 Å
   P: 4 O at 1.52–1.56 Å
   H: 1 O at 0.96 Å
   O: 0 to 1 P at 1.52–1.56 Å, 0 to 2 V at 1.62–2.33 Å, 0 to 1 Ni at 1.97–2.07 Å, 0 to 2 H at 0.96 Å